Crystal structures (computed, from a machine-learned potential, ±5 kJ/mol per atom)

Y2AuCd
Space group Fm-3m (No. 225), 16 atoms in the conventional cell
Cell: a = 7.244 Å
Y ×8 at 0.2500 0.7500 0.2500; neighbours 4 Cd at 3.14 Å, 4 Au at 3.14 Å, 6 Y at 3.62 Å
Cd ×4 at 0.0000 0.5000 0.5000; neighbours 8 Y at 3.14 Å
Au ×4 at 0.0000 0.5000 0.0000; neighbours 8 Y at 3.14 Å
Volume 95.0 Å³ per formula unit, formation energy −224 kJ/mol

RbH4O3
Space group I4_1/amd (No. 141), 64 atoms in the conventional cell, origin choice 2
Cell: a = 7.522 Å, c = 13.548 Å
Rb ×8 at 0.5000 0.7500 0.2385; neighbours 10 O at 2.99–3.74 Å
H ×32 at 0.2696 0.4258 0.3306; neighbours 1 O at 0.99 Å
O ×16 at 0.7793 0.0293 0.8750; neighbours 2 H at 0.99 Å, 4 Rb at 2.99–3.09 Å
O ×8 at 0.2500 0.2500 0.2500; neighbours 2 Rb at 3.74 Å
Volume 95.8 Å³ per formula unit, formation energy −830 kJ/mol

LiY2Pb
Space group P4/mmm (No. 123), 4 atoms in the conventional cell
Cell: a = 4.914 Å, c = 4.224 Å
Li ×1 at 0.5000 0.5000 0.5000; neighbours 8 Y at 3.24 Å
Y ×2 at 0.5000 0.0000 0.0000; neighbours 4 Li at 3.24 Å, 4 Pb at 3.24 Å, 6 Y at 3.47–4.22 Å
Pb ×1 at 0.0000 0.0000 0.5000; neighbours 8 Y at 3.24 Å
Volume 102.0 Å³ per formula unit, formation energy −165 kJ/mol

HfPd2Ga
Space group Fm-3m (No. 225), 16 atoms in the conventional cell
Cell: a = 6.334 Å
Hf ×4 at 0.0000 0.0000 0.0000; neighbours 8 Pd at 2.74 Å, 6 Ga at 3.17 Å
Ga ×4 at 0.0000 0.0000 0.5000; neighbours 8 Pd at 2.74 Å, 6 Hf at 3.17 Å
Pd ×8 at 0.7500 0.7500 0.7500; neighbours 4 Ga at 2.74 Å, 4 Hf at 2.74 Å, 6 Pd at 3.17 Å
Volume 63.5 Å³ per formula unit, formation energy −318 kJ/mol

* * *

Polymorphs of MgAu2Cd (±0.6 kcal/mol)

a) Fm-3m, 70.3 Å³ per formula unit, energy above the lowest 0.6 kcal/mol
   Mg: 8 Au at 2.84 Å, 6 Cd at 3.28 Å
   Cd: 8 Au at 2.84 Å, 6 Mg at 3.28 Å
   Au: 4 Mg at 2.84 Å, 4 Cd at 2.84 Å, 6 Au at 3.28 Å

b) P4/mmm, 70.0 Å³ per formula unit, energy above the lowest 0.0 kcal/mol
   Mg: 8 Au at 2.78 Å, 2 Cd at 3.26 Å, 4 Mg at 3.28 Å
   Cd: 8 Au at 2.89 Å, 2 Mg at 3.26 Å, 4 Cd at 3.28 Å
   Au: 4 Mg at 2.78 Å, 4 Cd at 2.89 Å, 5 Au at 3.05–3.28 Å

* * *

Polymorphs of AuCdSn (±7 meV/atom)

a) F-43m, 69.2 Å³ per formula unit, relative energy 276 meV/atom; a = 6.518 Å
   Cd (0.250, 0.750, 0.250): 4 Sn at 2.82 Å, 6 Au at 3.26 Å
   Sn (0.000, 0.500, 0.000): 4 Au at 2.82 Å, 4 Cd at 2.82 Å
   Au (0.750, 0.750, 0.250): 4 Sn at 2.82 Å, 6 Cd at 3.26 Å

b) F-43m, 67.3 Å³ per formula unit, relative energy 0 meV/atom; a = 6.458 Å
   Cd (0.250, 0.250, 0.750): 4 Au at 2.80 Å, 6 Sn at 3.23 Å
   Sn (0.750, 0.750, 0.250): 4 Au at 2.80 Å, 6 Cd at 3.23 Å
   Au (0.500, 0.000, 0.500): 4 Sn at 2.80 Å, 4 Cd at 2.80 Å

* * *

Polymorphs of AgAu2Cd

a) I-4m2, 69.0 Å³ per formula unit, relative energy 0 meV/atom; a = 4.101 Å, c = 8.200 Å
   Cd (0.500, 0.000, 0.250): 8 Au at 2.90 Å, 4 Ag at 2.90 Å
   Ag (0.000, 0.000, 0.000): 8 Au at 2.90 Å, 4 Cd at 2.90 Å
   Au (0.000, 0.500, 0.250): 4 Au at 2.90 Å, 4 Ag at 2.90 Å, 4 Cd at 2.90 Å
   Au (0.500, 0.500, 0.000): 4 Au at 2.90 Å, 4 Cd at 2.90 Å, 4 Ag at 2.90 Å
b) Fm-3m, 69.3 Å³ per formula unit, relative energy 34 meV/atom; a = 6.520 Å
   Cd (0.000, 0.500, 0.000): 8 Au at 2.82 Å, 6 Ag at 3.26 Å
   Ag (0.000, 0.500, 0.500): 8 Au at 2.82 Å, 6 Cd at 3.26 Å
   Au (0.750, 0.250, 0.750): 4 Ag at 2.82 Å, 4 Cd at 2.82 Å, 6 Au at 3.26 Å

* * *

Polymorphs of K2AuCd (±0.6 kcal/mol)

a) Imm2, 146.7 Å³ per formula unit, energy above the lowest 0.0 kcal/mol; a = 4.502 Å, b = 9.698 Å, c = 6.717 Å
   K (0.000, 0.306, 0.184): 3 Au at 3.38–3.42 Å, 4 Cd at 3.72–3.87 Å, 7 K at 3.77–4.50 Å
   Cd (0.500, 0.000, 0.186): 2 Au at 2.78 Å, 8 K at 3.72–3.87 Å
   Au (0.000, 0.000, 0.943): 2 Cd at 2.78 Å, 6 K at 3.38–3.42 Å

b) Fm-3m, 130.7 Å³ per formula unit, energy above the lowest 7.1 kcal/mol; a = 8.056 Å
   K (0.750, 0.750, 0.250): 4 Au at 3.49 Å, 4 Cd at 3.49 Å, 6 K at 4.03 Å
   Cd (0.000, 0.500, 0.000): 8 K at 3.49 Å
   Au (0.000, 0.000, 0.000): 8 K at 3.49 Å

* * *

MAu2Cd, M = La, Ce, Pr, Nd, Pm and Sm, space group Fm-3m (No. 225) (±0.05 eV/atom)

compound,a (Å),M–Au distance (Å),energy of formation (eV/atom)
LaAu2Cd,7.100,3.07,-0.597
CeAu2Cd,7.032,3.05,-0.610
PrAu2Cd,7.009,3.03,-0.622
NdAu2Cd,6.982,3.02,-0.626
PmAu2Cd,6.953,3.01,-0.634
SmAu2Cd,6.934,3.00,-0.635

* * *

Crystal structures (±0.05 eV per atom)

### Ce2Au3Sb
Space group Pmm2 (No. 25), 6 atoms in the conventional cell
Cell: a = 3.738 Å, b = 4.640 Å, c = 8.231 Å
Ce ×1; neighbours 10 Au at 3.22–3.32 Å, 2 Sb at 3.42 Å, 8 Ce at 3.74–4.94 Å
Ce ×1; neighbours 8 Au at 3.23–3.44 Å, 4 Sb at 3.34 Å, 8 Ce at 3.74–4.94 Å
Sb ×1; neighbours 3 Au at 2.70–2.74 Å, 6 Ce at 3.34–3.42 Å
Au ×1; neighbours 3 Au at 2.70 Å, 6 Ce at 3.22 Å
Au ×1; neighbours 1 Au at 2.70 Å, 2 Sb at 2.70 Å, 6 Ce at 3.32–3.44 Å
Au ×1; neighbours 2 Au at 2.71 Å, 1 Sb at 2.74 Å, 6 Ce at 3.22 Å
Volume 142.8 Å³ per formula unit, formation energy -5.11 eV per formula unit

### CeAu4Si2
Space group P4_2/mmc (No. 131), 28 atoms in the conventional cell
Cell: a = 4.300 Å, c = 27.446 Å
Ce ×2; neighbours 8 Au at 3.24 Å, 8 Si at 3.26 Å, 4 Ce at 4.30 Å
Ce ×2; neighbours 8 Au at 3.24 Å, 8 Si at 3.26 Å, 4 Ce at 4.30 Å
Si ×4; neighbours 1 Si at 2.35 Å, 4 Au at 2.49 Å, 4 Ce at 3.26 Å
Si ×4; neighbours 1 Si at 2.35 Å, 4 Au at 2.48 Å, 4 Ce at 3.26 Å
Au ×4; neighbours 2 Si at 2.49 Å, 8 Au at 2.94–3.04 Å, 2 Ce at 3.24 Å
Au ×4; neighbours 2 Si at 2.48 Å, 8 Au at 2.95–3.04 Å, 2 Ce at 3.24 Å
Au ×4; neighbours 2 Si at 2.49 Å, 8 Au at 2.94–3.04 Å, 2 Ce at 3.24 Å
Au ×4; neighbours 2 Si at 2.49 Å, 8 Au at 2.94–3.04 Å, 2 Ce at 3.24 Å
Volume 126.9 Å³ per formula unit, formation energy -3.30 eV per formula unit

### Ce3Au6Sn5
Space group Pmmn (No. 59), 28 atoms in the conventional cell
Cell: a = 4.549 Å, b = 13.496 Å, c = 10.199 Å
Ce ×2; neighbours 10 Au at 3.35–3.92 Å, 6 Sn at 3.42 Å, 4 Ce at 4.25–4.55 Å
Ce ×4; neighbours 8 Au at 3.20–3.83 Å, 8 Sn at 3.30–3.75 Å, 4 Ce at 4.25–5.01 Å
Sn ×4; neighbours 5 Au at 2.72–2.99 Å, 1 Sn at 3.19 Å, 4 Ce at 3.33–3.66 Å
Sn ×4; neighbours 5 Au at 2.65–2.77 Å, 5 Ce at 3.30–3.75 Å
Sn ×2; neighbours 6 Au at 2.83–3.16 Å, 2 Sn at 3.19 Å, 4 Ce at 3.39 Å
Au ×4; neighbours 4 Sn at 2.72–2.83 Å, 2 Au at 2.98 Å, 4 Ce at 3.26–3.60 Å
Au ×2; neighbours 4 Sn at 2.73–3.00 Å, 4 Au at 2.98 Å, 4 Ce at 3.30–3.65 Å
Au ×4; neighbours 4 Sn at 2.65–2.83 Å, 1 Au at 2.85 Å, 5 Ce at 3.35–3.83 Å
Au ×2; neighbours 2 Au at 2.85 Å, 6 Sn at 2.99–3.16 Å, 4 Ce at 3.20–3.92 Å
Volume 313.1 Å³ per formula unit, formation energy -9.64 eV per formula unit

### Ce5AuSn3
Space group P6_3/mcm (No. 193), 18 atoms in the conventional cell
Cell: a = 9.527 Å, c = 6.781 Å
Ce ×6; neighbours 2 Au at 3.06 Å, 5 Sn at 3.26–3.57 Å, 10 Ce at 3.92–4.42 Å
Ce ×4; neighbours 8 Ce at 3.39–3.92 Å, 6 Sn at 3.41 Å
Sn ×6; neighbours 9 Ce at 3.26–3.57 Å
Au ×2; neighbours 6 Ce at 3.06 Å, 2 Au at 3.39 Å
Volume 266.5 Å³ per formula unit, formation energy -7.43 eV per formula unit
Same arrangement of atoms: Pr5AgSn3, Ce5AgSn3, Hf5NiSb3, La5MnPb3

### CeAuSn
Space group P6_3mc (No. 186), 6 atoms in the conventional cell
Cell: a = 4.714 Å, c = 7.663 Å
Ce ×2; neighbours 6 Au at 3.11–3.58 Å, 6 Sn at 3.21–3.46 Å, 8 Ce at 3.83–4.71 Å
Sn ×2; neighbours 4 Au at 2.79–3.21 Å, 6 Ce at 3.21–3.46 Å
Au ×2; neighbours 4 Sn at 2.79–3.21 Å, 6 Ce at 3.11–3.58 Å
Volume 73.7 Å³ per formula unit, formation energy -2.78 eV per formula unit
Same arrangement of atoms: TbAuGe, TmCuPb, CeAgSn, TmAuGe

### CeAu2Tl
Space group Fm-3m (No. 225), 16 atoms in the conventional cell
Cell: a = 7.093 Å
Ce ×4; neighbours 8 Au at 3.07 Å, 6 Tl at 3.55 Å, 12 Ce at 5.02 Å
Tl ×4; neighbours 8 Au at 3.07 Å, 6 Ce at 3.55 Å
Au ×8; neighbours 4 Ce at 3.07 Å, 4 Tl at 3.07 Å
Volume 89.2 Å³ per formula unit, formation energy -2.29 eV per formula unit
Same arrangement of atoms: PmZn2Cd, YbNdPd2

### YbCeAu2
Space group Fm-3m (No. 225), 16 atoms in the conventional cell
Cell: a = 7.269 Å
Yb ×4; neighbours 8 Au at 3.15 Å, 6 Ce at 3.63 Å
Ce ×4; neighbours 8 Au at 3.15 Å, 6 Yb at 3.63 Å
Au ×8; neighbours 4 Ce at 3.15 Å, 4 Yb at 3.15 Å
Volume 96.0 Å³ per formula unit, formation energy -3.02 eV per formula unit
Same arrangement of atoms: PrAu2Bi, LaEuAu2, MgYAu2, YbNdHg2

### CeAu2Zn
Space group Fm-3m (No. 225), 16 atoms in the conventional cell
Cell: a = 6.908 Å
Ce ×4; neighbours 8 Au at 2.99 Å, 6 Zn at 3.45 Å, 12 Ce at 4.88 Å
Zn ×4; neighbours 8 Au at 2.99 Å, 6 Ce at 3.45 Å
Au ×8; neighbours 4 Zn at 2.99 Å, 4 Ce at 2.99 Å
Volume 82.4 Å³ per formula unit, formation energy -2.15 eV per formula unit
Same arrangement of atoms: LiPrAu2, Li2PmSn